Isostructural JPO4, J = Ti, V, Cr, Mn, Fe and Co, Pnma (No. 62) (computed, ±0.03 eV/atom)

compound,a (Å),b (Å),c (Å),J–O distance (Å),formation energy from the elements (eV/atom)
TiPO4,9.767,5.831,4.920,1.92,-2.832
VPO4,9.853,5.720,4.829,1.91,-2.563
CrPO4,9.683,5.583,4.665,1.91,-2.451
MnPO4,9.607,5.874,4.757,1.85,-2.344
FePO4,9.776,5.757,4.762,1.91,-2.211
CoPO4,9.565,5.783,4.780,1.84,-1.906